# Crystal structures (computed, from a machine-learned potential, ±0.03 eV/atom)

Na2Ca3Al2F14
Space group I2_13 (No. 199), 84 atoms in the conventional cell
Cell: a = 10.179 Å
Na ×8 at 0.8347 0.6653 0.3347; neighbours 7 F at 2.18–2.54 Å
Ca ×12 at 0.5000 0.7500 0.2838; neighbours 8 F at 2.31–2.45 Å
Al ×8 at 0.4976 0.0024 0.9976; neighbours 6 F at 1.78–1.82 Å
F ×8 at 0.2888 0.2888 0.2888; neighbours 1 Na at 2.18 Å, 3 Ca at 2.31 Å
F ×24 at 0.0560 0.6134 0.3703; neighbours 1 Al at 1.82 Å, 2 Na at 2.34–2.54 Å, 1 Ca at 2.34 Å
F ×24 at 0.6134 0.9364 0.3865; neighbours 1 Al at 1.78 Å, 2 Ca at 2.32–2.45 Å
Volume 263.7 Å³ per formula unit, formation energy −3.922 eV/atom

CaAlO2F4
Space group P-1 (No. 2), 16 atoms in the conventional cell
Cell: a = 5.246 Å, b = 6.548 Å, c = 6.839 Å, α = 99.86 °, β = 91.54 °, γ = 112.41 °
Ca ×2 at 0.0300 0.3742 0.2325; neighbours 6 F at 2.23–2.41 Å, 2 O at 2.67–2.80 Å
Al ×2 at 0.8045 0.7999 0.3035; neighbours 4 F at 1.74–1.85 Å, 2 O at 1.86–1.88 Å
O ×2 at 0.4562 0.2513 0.1724; neighbours 2 Ca at 2.67–2.80 Å
O ×2 at 0.8622 0.9974 0.5459; neighbours 1 O at 1.58 Å, 2 Al at 1.86–1.88 Å
F ×2 at 0.4478 0.6558 0.2572; neighbours 1 Al at 1.74 Å, 1 Ca at 2.24 Å
F ×2 at 0.8044 0.0014 0.1615; neighbours 1 Al at 1.77 Å, 1 Ca at 2.23 Å
F ×2 at 0.9176 0.6531 0.1032; neighbours 1 Al at 1.78 Å, 2 Ca at 2.30–2.41 Å
F ×2 at 0.1756 0.4179 0.5645; neighbours 1 Al at 1.85 Å, 2 Ca at 2.31–2.34 Å
Volume 106.4 Å³ per formula unit, formation energy −2.836 eV/atom


Ca2PbAlOF8
Space group P1 (No. 1), 26 atoms in the conventional cell
Cell: a = 5.413 Å, b = 5.417 Å, c = 11.860 Å, α = 90.30 °, β = 102.05 °, γ = 93.62 °
Ca ×1 at 0.4384 0.2527 0.3861; neighbours 8 F at 2.27–2.60 Å
Ca ×1 at 0.5497 0.7721 0.6196; neighbours 7 F at 2.26–2.44 Å, 1 O at 2.42 Å
Ca ×1 at 0.9468 0.7551 0.3882; neighbours 8 F at 2.27–2.61 Å
Ca ×1 at 0.0378 0.2599 0.6191; neighbours 7 F at 2.30–2.41 Å, 1 O at 2.43 Å
Al ×1 at 0.2204 0.6848 0.8157; neighbours 6 F at 1.78–1.80 Å
Al ×1 at 0.7822 0.3040 0.1712; neighbours 5 F at 1.78–1.87 Å, 1 O at 1.89 Å
Pb ×1 at 0.8087 0.1421 0.9061; neighbours 2 O at 1.93–1.97 Å, 3 F at 2.17–2.38 Å
Pb ×1 at 0.2680 0.7860 0.1129; neighbours 5 F at 2.25–2.89 Å, 1 O at 2.59 Å
O ×1 at 0.7449 0.1236 0.7400; neighbours 1 Pb at 1.93 Å, 2 Ca at 2.42 Å
O ×1 at 0.9268 0.1061 0.0732; neighbours 1 Al at 1.89 Å, 2 Pb at 1.97–2.59 Å
F ×1 at 0.7412 0.0021 0.4998; neighbours 4 Ca at 2.26–2.39 Å
F ×1 at 0.2443 0.0243 0.5076; neighbours 4 Ca at 2.28–2.40 Å
F ×1 at 0.3716 0.4946 0.7316; neighbours 1 Al at 1.78 Å, 2 Ca at 2.31 Å
F ×1 at 0.6326 0.5051 0.2636; neighbours 1 Al at 1.87 Å, 2 Ca at 2.36 Å, 1 Pb at 2.89 Å
F ×1 at 0.9214 0.6075 0.7206; neighbours 1 Al at 1.79 Å, 2 Ca at 2.35–2.41 Å
F ×1 at 0.0810 0.4006 0.2678; neighbours 1 Al at 1.82 Å, 2 Ca at 2.33–2.61 Å
F ×1 at 0.2426 0.5190 0.4984; neighbours 4 Ca at 2.30–2.40 Å
F ×1 at 0.7408 0.5025 0.5015; neighbours 4 Ca at 2.27–2.44 Å
F ×1 at 0.5220 0.7897 0.9038; neighbours 1 Al at 1.80 Å, 1 Pb at 2.38 Å
F ×1 at 0.4746 0.2102 0.0905; neighbours 1 Al at 1.78 Å, 1 Pb at 2.53 Å
F ×1 at 0.1615 0.4237 0.9022; neighbours 1 Al at 1.80 Å, 1 Pb at 2.38 Å
F ×1 at 0.8309 0.5659 0.0867; neighbours 1 Al at 1.78 Å, 1 Pb at 2.54 Å
F ×1 at 0.2507 0.9385 0.7227; neighbours 1 Al at 1.79 Å, 2 Ca at 2.36–2.43 Å
F ×1 at 0.7401 0.0591 0.2712; neighbours 1 Al at 1.82 Å, 2 Ca at 2.34–2.60 Å
F ×1 at 0.2406 0.9069 0.2913; neighbours 1 Pb at 2.25 Å, 2 Ca at 2.27 Å
F ×1 at 0.0805 0.8638 0.9086; neighbours 1 Al at 1.78 Å, 2 Pb at 2.17–2.47 Å
Volume 169.7 Å³ per formula unit, formation energy -3.470 eV/atom

Ca2AlTiSi2O9F
Space group P1 (No. 1), 32 atoms in the conventional cell
Cell: a = 5.370 Å, b = 6.964 Å, c = 10.280 Å, α = 106.72 °, β = 93.93 °, γ = 104.31 °
Ca ×1 at 0.9995 0.5816 0.8357; neighbours 1 F at 2.28 Å, 6 O at 2.35–2.59 Å
Ca ×1 at 0.4988 0.0882 0.3316; neighbours 8 O at 2.25–3.10 Å
Ca ×1 at 0.0011 0.4137 0.1642; neighbours 1 F at 2.28 Å, 6 O at 2.35–2.58 Å
Ca ×1 at 0.4995 0.9192 0.6697; neighbours 7 O at 2.25–2.59 Å
Ti ×1 at 0.9942 0.0095 0.4980; neighbours 6 O at 1.76–2.01 Å
Ti ×1 at 0.0063 0.5131 0.5016; neighbours 6 O at 1.76–2.01 Å
Al ×1 at 0.5000 0.4987 1.0000; neighbours 2 F at 1.83 Å, 4 O at 1.87–1.91 Å
Al ×1 at 0.4995 0.9986 0.0001; neighbours 2 F at 1.84 Å, 4 O at 1.87–1.91 Å
Si ×1 at 0.0285 0.0923 0.8475; neighbours 4 O at 1.63 Å
Si ×1 at 0.5238 0.5903 0.3358; neighbours 4 O at 1.62 Å
Si ×1 at 0.9705 0.9049 0.1525; neighbours 4 O at 1.63 Å
Si ×1 at 0.4773 0.4096 0.6641; neighbours 4 O at 1.63 Å
O ×1 at 0.2464 0.0224 0.1161; neighbours 1 Si at 1.63 Å, 1 Al at 1.87 Å, 1 Ca at 2.38 Å
O ×1 at 0.1457 0.3347 0.9479; neighbours 1 Si at 1.64 Å, 1 Al at 1.91 Å, 2 Ca at 2.36–2.57 Å
O ×1 at 0.7461 0.5385 0.6279; neighbours 1 Si at 1.63 Å, 1 Ti at 1.98 Å, 1 Ca at 2.35 Å
O ×1 at 0.4415 0.5933 0.1816; neighbours 1 Si at 1.62 Å, 1 Al at 1.87 Å, 1 Ca at 2.35 Å
O ×1 at 0.2410 0.9601 0.8511; neighbours 1 Si at 1.64 Å, 1 Al at 1.91 Å, 2 Ca at 2.39–2.59 Å
O ×1 at 0.6269 0.8266 0.4430; neighbours 1 Si at 1.63 Å, 1 Ti at 2.01 Å, 2 Ca at 2.43–2.61 Å
O ×1 at 0.7577 0.0372 0.1494; neighbours 1 Si at 1.64 Å, 1 Al at 1.91 Å, 2 Ca at 2.41–2.58 Å
O ×1 at 0.5579 0.4035 0.8179; neighbours 1 Si at 1.63 Å, 1 Al at 1.87 Å, 1 Ca at 2.36 Å
O ×1 at 0.8893 0.2138 0.4654; neighbours 2 Ti at 1.76–1.94 Å, 1 Ca at 2.25 Å
O ×1 at 0.9459 0.0974 0.6928; neighbours 1 Si at 1.63 Å, 1 Ti at 1.97 Å, 1 Ca at 2.37 Å
O ×1 at 0.7373 0.4600 0.3395; neighbours 1 Si at 1.63 Å, 1 Ti at 2.01 Å, 2 Ca at 2.37–2.56 Å
O ×1 at 0.8541 0.6627 0.0518; neighbours 1 Si at 1.64 Å, 1 Al at 1.91 Å, 2 Ca at 2.37–2.58 Å
O ×1 at 0.2663 0.5418 0.6612; neighbours 1 Si at 1.63 Å, 1 Ti at 2.01 Å, 2 Ca at 2.37–2.59 Å
O ×1 at 0.0544 0.8995 0.3072; neighbours 1 Si at 1.64 Å, 1 Ti at 1.97 Å, 1 Ca at 2.38 Å
O ×1 at 0.7521 0.9761 0.8839; neighbours 1 Si at 1.63 Å, 1 Al at 1.87 Å, 1 Ca at 2.38 Å
O ×1 at 0.1115 0.7841 0.5334; neighbours 2 Ti at 1.76–1.94 Å, 1 Ca at 2.25 Å
O ×1 at 0.3706 0.1733 0.5567; neighbours 1 Si at 1.63 Å, 1 Ti at 2.01 Å, 2 Ca at 2.41–2.58 Å
O ×1 at 0.2567 0.4577 0.3723; neighbours 1 Si at 1.63 Å, 1 Ti at 1.98 Å, 2 Ca at 2.36–3.10 Å
F ×1 at 0.4014 0.7145 0.9646; neighbours 2 Al at 1.83 Å, 1 Ca at 2.28 Å
F ×1 at 0.5983 0.2830 0.0356; neighbours 2 Al at 1.83 Å, 1 Ca at 2.28 Å
Volume 176.4 Å³ per formula unit, formation energy -3.475 eV/atom

Ca4AlTi3Si4O19F
Space group P1 (No. 1), 64 atoms in the conventional cell
Cell: a = 5.399 Å, b = 7.005 Å, c = 19.713 Å, α = 89.03 °, β = 83.42 °, γ = 75.83 °
Ca: neighbours 0 to 1 F at 2.29 Å, 6 to 8 O at 2.25–3.11 Å
Ti: neighbours 6 O at 1.75–2.02 Å
Al: neighbours 2 F at 1.84 Å, 4 O at 1.87–1.92 Å
Si: neighbours 4 O at 1.63–1.64 Å
O: neighbours 0 to 1 Si at 1.63–1.64 Å, 0 to 1 Al at 1.87–1.92 Å, 1 to 2 Ca at 2.25–3.11 Å, 0 to 2 Ti at 1.75–2.02 Å
F: neighbours 2 Al at 1.84 Å, 1 Ca at 2.29 Å
Volume 359.1 Å³ per formula unit, formation energy -3.431 eV/atom

Ca6AlTi5Si6O29F
Space group P1 (No. 1), 96 atoms in the conventional cell
Cell: a = 5.411 Å, b = 5.416 Å, c = 38.593 Å, α = 92.08 °, β = 92.12 °, γ = 106.00 °
Ca: neighbours 0 to 1 F at 2.27–2.31 Å, 6 to 8 O at 2.26–3.14 Å
Ti: neighbours 5 to 6 O at 1.72–2.03 Å, 0 to 1 F at 2.05 Å
Al: neighbours 1 to 2 F at 1.81–1.85 Å, 4 to 5 O at 1.80–1.97 Å
Si: neighbours 4 O at 1.62–1.65 Å
O: neighbours 0 to 1 Si at 1.62–1.65 Å, 0 to 2 Ti at 1.72–2.03 Å, 1 to 2 Ca at 2.26–3.14 Å, 0 to 1 Al at 1.80–1.97 Å
F: neighbours 1 to 2 Al at 1.81–1.85 Å, 0 to 1 Ti at 2.05 Å, 1 Ca at 2.27–2.31 Å
Volume 542.5 Å³ per formula unit, formation energy -3.417 eV/atom